Crystal structures of KMgMn16O32 (calculated, ±8 kcal/mol)

1) P2/m, 560.9 Å³ per formula unit, relative energy 27.6 kcal/mol; a = 9.649 Å, b = 5.698 Å, c = 10.202 Å, β = 90.6 °
   K: 10 O at 2.93–2.99 Å
   Mg: 6 O at 1.91–2.03 Å
   Mn: 6 O at 1.84–2.14 Å, 0 to 2 Mn at 2.80 Å
   O: 3 Mn at 1.84–2.14 Å, 0 to 1 Mg at 1.91–2.03 Å, 0 to 1 K at 2.93–2.99 Å

2) Pm, 545.8 Å³ per formula unit, relative energy 30.9 kcal/mol; a = 9.276 Å, b = 5.724 Å, c = 10.285 Å, β = 92.1 °
   K: 11 O at 2.49–3.42 Å
   Mg: 5 O at 1.96–2.02 Å
   Mn: 6 O at 1.82–2.06 Å
   O: 3 Mn at 1.82–2.06 Å, 0 to 1 K at 2.49–3.42 Å, 0 to 1 Mg at 1.96–2.02 Å

3) P1, 545.8 Å³ per formula unit, relative energy 30.9 kcal/mol; a = 5.723 Å, b = 9.280 Å, c = 10.283 Å, α = 87.9 °, β = 89.8 °, γ = 89.9 °
   K: 11 O at 2.49–3.46 Å
   Mg: 5 O at 1.95–2.03 Å
   Mn: 6 O at 1.82–2.06 Å
   O: 3 Mn at 1.82–2.06 Å, 0 to 1 K at 2.49–3.46 Å, 0 to 1 Mg at 1.95–2.03 Å

4) Pm, 540.9 Å³ per formula unit, relative energy 0.0 kcal/mol; a = 9.322 Å, b = 5.744 Å, c = 10.107 Å, β = 92.0 °
   K: 11 O at 2.73–3.42 Å
   Mg: 5 O at 2.03–2.05 Å
   Mn: 6 O at 1.82–2.04 Å
   O: 3 Mn at 1.82–2.04 Å, 0 to 1 Mg at 2.03–2.05 Å, 0 to 1 K at 2.73–3.42 Å

* * *

Crystal structures of KMgMn4O8 (±7 meV/atom)

a) P1, 160.4 Å³ per formula unit, relative energy 0 meV/atom; a = 3.030 Å, b = 7.342 Å, c = 7.436 Å, α = 87.1 °, β = 80.6 °, γ = 79.4 °
   K: 10 O at 2.82–3.52 Å
   Mg: 6 O at 1.95–2.11 Å
   Mn: 5 to 6 O at 1.85–2.46 Å, 0 to 1 Mn at 2.81 Å
   O: 2 to 3 Mn at 1.85–2.46 Å, 0 to 2 Mg at 1.95–2.11 Å, 0 to 2 K at 2.82–3.52 Å

b) P1, 151.9 Å³ per formula unit, relative energy 15 meV/atom; a = 2.918 Å, b = 7.276 Å, c = 7.492 Å, α = 77.9 °, β = 79.5 °, γ = 81.5 °
   K: 9 O at 2.53–3.26 Å
   Mg: 5 O at 1.99–2.05 Å
   Mn: 6 O at 1.84–2.54 Å
   O: 3 Mn at 1.84–2.54 Å, 0 to 2 K at 2.53–3.26 Å, 0 to 2 Mg at 1.99–2.05 Å

c) P1, 159.3 Å³ per formula unit, relative energy 82 meV/atom; a = 3.071 Å, b = 7.179 Å, c = 7.339 Å, α = 91.4 °, β = 95.7 °, γ = 98.0 °
   K: 9 O at 2.54–3.44 Å
   Mg: 4 O at 1.87–1.97 Å
   Mn: 5 to 6 O at 1.85–2.40 Å
   O: 2 to 3 Mn at 1.85–2.40 Å, 0 to 2 K at 2.54–3.44 Å, 0 to 2 Mg at 1.87–1.97 Å

d) P-1, 162.7 Å³ per formula unit, relative energy 32 meV/atom; a = 5.801 Å, b = 6.000 Å, c = 6.208 Å, α = 63.4 °, β = 62.7 °, γ = 62.7 °
   K: 6 O at 2.45–2.48 Å
   Mg: 6 O at 2.16–2.25 Å
   Mn: 6 O at 1.88–2.27 Å
   O: 3 Mn at 1.88–2.27 Å, 0 to 1 Mg at 2.16–2.25 Å, 0 to 1 K at 2.45–2.48 Å

* * *

Crystal structures of KMgMoO3 (±4 kJ/mol)

a) Imm2, 75.0 Å³ per formula unit, relative energy 0.0 kJ/mol; a = 3.188 Å, b = 4.237 Å, c = 11.099 Å
   K (0.500, 0.000, 0.170): 8 O at 2.65–2.83 Å
   Mg (0.000, 0.500, 0.347): 5 O at 1.99–2.13 Å
   Mo (0.000, 0.500, 0.993): 5 O at 1.93–2.15 Å
   O (0.000, 0.000, 0.960): 2 Mg at 2.03 Å, 2 Mo at 2.15 Å, 2 K at 2.83 Å
   O (0.000, 0.500, 0.167): 1 Mo at 1.93 Å, 1 Mg at 1.99 Å, 4 K at 2.65 Å
   O (0.000, 0.000, 0.363): 2 Mg at 2.13 Å, 2 Mo at 2.15 Å, 2 K at 2.67 Å
b) R3m, 78.4 Å³ per formula unit, relative energy 191.2 kJ/mol; a = 5.662 Å, c = 8.474 Å
   K (0.333, 0.667, 0.078): 9 O at 2.53–2.98 Å
   Mg (0.333, 0.667, 0.395): 3 O at 1.92 Å
   Mo (0.333, 0.667, 0.703): 6 O at 2.10–2.23 Å
   O (0.163, 0.837, 0.853): 1 Mg at 1.92 Å, 2 Mo at 2.10–2.23 Å, 3 K at 2.53–2.98 Å

* * *

Crystal structures of KMgN (±0.5 kcal/mol)

A) P-6m2, 53.7 Å³ per formula unit, energy above the lowest 0.6 kcal/mol
   K: 6 N at 3.19 Å
   Mg: 3 N at 2.06 Å
   N: 3 Mg at 2.06 Å, 6 K at 3.19 Å

B) Pnma, 64.2 Å³ per formula unit, energy above the lowest 0.0 kcal/mol
   K: 4 N at 2.90–3.25 Å
   Mg: 3 N at 2.00–2.17 Å
   N: 3 Mg at 2.00–2.17 Å, 4 K at 2.90–3.25 Å